Lowest-energy products of mixtures of solids, 0 K (computed, machine-learned potential)

AlF3 + Ru: no products of lower energy found
4 PdTe + 2 Hf -> HfPd3 + HfTe2 + PdTe2   -108 ± 9 kcal/mol
RbBr + ThBr4: no products of lower energy found
3 TiO2 + 4 Tb -> 3 Ti + 2 Tb2O3   -209 ± 6 kcal/mol
ScBr3 + Rh: no products of lower energy found
2 Rh2Se3 + 9 Ni -> 4 Rh + 3 Ni3Se2   -14 ± 17 kcal/mol


TbCl3 + EuCl2: no products of lower energy found

Sb2Te3 + 3 ZrTe2 ⟶ 2 Sb + 3 ZrTe3
Formation energies (kJ/mol): Sb2Te3 -55.9; ZrTe2 -297.1; Sb 0.0; ZrTe3 -319.3.
ΔE = 2×(0.0) + 3×(-319.3) − 1×(-55.9) − 3×(-297.1) ≈ -11 ± 50 kJ/mol

MnSe + Li2Se: no products of lower energy found

2 PCl5 + 5 SnCl2 ⟶ 2 P + 5 SnCl4
Formation energies (kJ/mol): PCl5 -437.40; SnCl2 -333.95; P 0.00; SnCl4 -547.43.
ΔE = 2×(0.00) + 5×(-547.43) − 2×(-437.40) − 5×(-333.95) ≈ -193 ± 50 kJ/mol

3 SrO + 2 Pm ⟶ 3 Sr + Pm2O3
Formation energies (kJ/mol): SrO -593; Pm 0; Sr 0; Pm2O3 -1834.
ΔE = 3×(0) + 1×(-1834) − 3×(-593) − 2×(0) = -55 ± 15 kJ/mol

Ag2S + Cu ⟶ Ag + AgCuS
Formation energies (kJ/mol): Ag2S -29.8; Cu 0.0; Ag 0.0; AgCuS -57.4.
ΔE = 1×(0.0) + 1×(-57.4) − 1×(-29.8) − 1×(0.0) ≈ -28 ± 13 kJ/mol

SrI2 + NiI2: no products of lower energy found

ZrS2 + Rh2S3: no products of lower energy found

TiBr4 + HBr: no products of lower energy found

LaBr3 + IrBr3: no products of lower energy found


KF + Re: no products of lower energy found

SnSe + Re: no products of lower energy found

3 SnSe + 2 Pu ⟶ 3 Sn + Pu2Se3
Formation energies (kJ/mol): SnSe -95.6; Pu 0.0; Sn 0.0; Pu2Se3 -951.2.
ΔE = 3×(0.0) + 1×(-951.2) − 3×(-95.6) − 2×(0.0) ≈ -664 ± 30 kJ/mol


PmBr3 + KBr: no products of lower energy found
GaCl3 + Gd = Ga + GdCl3   -118 ± 2 kcal/mol
MnO2 + ThO2: no products of lower energy found
SnS2 + RuS2: no products of lower energy found
Re2O7 + Cr2O3: no products of lower energy found
NiSe + Ho2Se3: no products of lower energy found
SmBr3 + PaBr5: no products of lower energy found
MoO2 + Ru: no products of lower energy found
3 SiBr4 + 4 La = 3 Si + 4 LaBr3   -523 ± 9 kcal/mol
P3N5 + 8 Eu = 5 EuN + 3 EuP   -400 ± 30 kcal/mol